## K4MgTi2O6 polymorphs (calculated, machine-learned potential, ±8 kJ/mol)

A) P1, 230.9 Å³ per formula unit, relative energy 0.0 kJ/mol; a = 5.626 Å, b = 6.632 Å, c = 6.797 Å, α = 105.3 °, β = 102.8 °, γ = 100.2 °
   K: 4 to 6 O at 2.62–3.45 Å
   Mg: 2 O at 1.99 Å
   Ti: 5 O at 1.80–2.08 Å
   O: 1 to 2 Ti at 1.80–2.08 Å, 0 to 1 Mg at 1.99 Å, 3 to 4 K at 2.62–3.45 Å

B) Cm, 231.5 Å³ per formula unit, relative energy 15.8 kJ/mol; a = 7.986 Å, b = 10.685 Å, c = 5.656 Å, β = 106.4 °
   K: 4 to 5 O at 2.58–3.19 Å
   Mg: 2 O at 1.97–1.99 Å
   Ti: 5 O at 1.79–1.98 Å
   O: 1 to 2 Ti at 1.79–1.98 Å, 0 to 1 Mg at 1.97–1.99 Å, 2 to 4 K at 2.58–3.19 Å